# Relaxed crystal structures (calculated, machine-learned potential, ±0.05 eV per atom)

ZnLaO3
Space group Pm-3m (No. 221), 5 atoms in the conventional cell
Cell: a = 3.884 Å
La ×1 at 0.5000 0.5000 0.5000; neighbours 12 O at 2.75 Å
Zn ×1 at 0.0000 0.0000 0.0000; neighbours 6 O at 1.94 Å
O ×3 at 0.0000 0.0000 0.5000; neighbours 2 Zn at 1.94 Å, 4 La at 2.75 Å
Volume 58.6 Å³ per formula unit, formation energy -11.78 eV per formula unit
Same arrangement of atoms: NiLaO3, TlCoF3, LaTiO3, ScSiO3

---

FePO4
Space group P2_1/c (No. 14), 72 atoms in the conventional cell
Cell: a = 8.965 Å, b = 8.493 Å, c = 17.916 Å, β = 119.84 °
Fe ×4 at 0.1589 0.8020 0.5955; neighbours 4 O at 1.85 Å
Fe ×4 at 0.5196 0.7018 0.4201; neighbours 4 O at 1.85 Å
Fe ×4 at 0.1856 0.2998 0.7590; neighbours 4 O at 1.85–1.86 Å
P ×4 at 0.1633 0.3220 0.0898; neighbours 4 O at 1.53 Å
P ×4 at 0.1751 0.6755 0.7633; neighbours 4 O at 1.53 Å
P ×4 at 0.4771 0.8255 0.0822; neighbours 4 O at 1.53 Å
O ×4 at 0.8932 0.1810 0.8337; neighbours 1 P at 1.53 Å, 1 Fe at 1.86 Å
O ×4 at 0.5925 0.4940 0.4366; neighbours 1 P at 1.53 Å, 1 Fe at 1.85 Å
O ×4 at 0.0400 0.7391 0.7836; neighbours 1 P at 1.53 Å, 1 Fe at 1.85 Å
O ×4 at 0.3308 0.1719 0.8512; neighbours 1 P at 1.53 Å, 1 Fe at 1.86 Å
O ×4 at 0.7803 0.4934 0.2036; neighbours 1 P at 1.53 Å, 1 Fe at 1.85 Å
O ×4 at 0.1310 0.0128 0.6130; neighbours 1 P at 1.53 Å, 1 Fe at 1.86 Å
O ×4 at 0.6626 0.2233 0.1914; neighbours 1 P at 1.53 Å, 1 Fe at 1.86 Å
O ×4 at 0.9947 0.2531 0.0184; neighbours 1 P at 1.53 Å, 1 Fe at 1.85 Å
O ×4 at 0.3823 0.7304 0.1180; neighbours 1 P at 1.53 Å, 1 Fe at 1.86 Å
O ×4 at 0.5504 0.2489 0.5010; neighbours 1 P at 1.53 Å, 1 Fe at 1.86 Å
O ×4 at 0.2327 0.2159 0.1691; neighbours 1 P at 1.53 Å, 1 Fe at 1.86 Å
O ×4 at 0.7043 0.8304 0.4403; neighbours 1 P at 1.53 Å, 1 Fe at 1.86 Å
Volume 98.6 Å³ per formula unit, formation energy -13.00 eV per formula unit

---

Dy2CuAl3
Space group R-3m (No. 166), 18 atoms in the conventional cell
Cell: a = 5.504 Å, c = 13.060 Å
Dy ×6 at 0.0000 0.0000 0.3759; neighbours 9 Al at 3.16–3.19 Å, 3 Cu at 3.23 Å, 4 Dy at 3.24–3.37 Å
Al ×9 at 0.0000 0.5000 0.5000; neighbours 2 Cu at 2.69 Å, 4 Al at 2.75 Å, 6 Dy at 3.16–3.19 Å
Cu ×3 at 0.6667 0.3333 0.3333; neighbours 6 Al at 2.69 Å, 6 Dy at 3.23 Å
Volume 114.2 Å³ per formula unit, formation energy -3.07 eV per formula unit
Same arrangement of atoms: Tb2FeAl3, Zr2V3Fe, Ho2FeAl3, MgLa2Al3

---

Re3S4Br
Space group P2_1/c (No. 14), 32 atoms in the conventional cell
Cell: a = 6.356 Å, b = 11.406 Å, c = 10.853 Å, β = 115.47 °
Re ×4 at 0.1874 0.5241 0.9362; neighbours 5 S at 2.37–2.52 Å, 4 Re at 2.58 Å
Re ×4 at 0.4562 0.4405 0.8333; neighbours 4 S at 2.38–2.40 Å, 4 Re at 2.58–2.62 Å, 1 Br at 2.58 Å
Re ×4 at 0.4647 0.3509 0.0537; neighbours 4 S at 2.38–2.41 Å, 4 Re at 2.58–2.62 Å, 1 Br at 2.61 Å
S ×4 at 0.8639 0.6664 0.1650; neighbours 3 Re at 2.38–2.40 Å
S ×4 at 0.7649 0.5660 0.8409; neighbours 4 Re at 2.40–2.52 Å
S ×4 at 0.7191 0.2871 0.9585; neighbours 3 Re at 2.38–2.40 Å
S ×4 at 0.2007 0.8967 0.2375; neighbours 3 Re at 2.37–2.41 Å
Br ×4 at 0.6115 0.6329 0.4062; neighbours 2 Re at 2.58–2.61 Å
Volume 177.6 Å³ per formula unit, formation energy -4.64 eV per formula unit